Relaxed crystal structures (calculated, ±0.05 eV per atom)

LiPr2Ru
Space group Fm-3m (No. 225), 16 atoms in the conventional cell
Cell: a = 7.108 Å
Li ×4 at 0.0000 0.5000 0.0000
Pr ×8 at 0.2500 0.7500 0.7500
Ru ×4 at 0.5000 0.0000 0.5000
Volume 89.8 Å³ per formula unit, formation energy -0.46 eV per formula unit

Na4Al2Si3Ge2S3O24
Space group P1 (No. 1), 114 atoms in the conventional cell
Cell: a = 8.218 Å, b = 8.729 Å, c = 22.434 Å, α = 83.85 °, β = 82.74 °, γ = 62.54 °
Na: neighbours 5 to 8 O at 2.16–3.02 Å
Al: neighbours 4 to 6 O at 1.71–2.06 Å
Si: neighbours 4 O at 1.56–1.70 Å
Ge: neighbours 4 to 6 O at 1.70–2.17 Å
S: neighbours 4 O at 1.43–1.56 Å
O: neighbours 0 to 1 Si at 1.56–1.70 Å, 0 to 1 Al at 1.71–2.06 Å, 0 to 3 Na at 2.16–3.02 Å, 0 to 1 S at 1.43–1.56 Å, 0 to 1 Ge at 1.70–2.17 Å
Volume 471.5 Å³ per formula unit, formation energy -89.41 eV per formula unit

CrP2O8
Space group P2_1/c (No. 14), 44 atoms in the conventional cell
Cell: a = 4.729 Å, b = 7.969 Å, c = 16.234 Å, β = 90.24 °
Cr ×4 at 0.8822 0.6391 0.3461
P ×4 at 0.6169 0.9630 0.2507
P ×4 at 0.3818 0.6240 0.9024
O ×4 at 0.3557 0.9765 0.4878
O ×4 at 0.0788 0.8434 0.3817
O ×4 at 0.6434 0.0300 0.8043
O ×4 at 0.7286 0.7122 0.7550
O ×4 at 0.9945 0.0288 0.0832
O ×4 at 0.5684 0.7254 0.4117
O ×4 at 0.5132 0.0092 0.3429
O ×4 at 0.8312 0.4014 0.7323
Volume 153.0 Å³ per formula unit, formation energy -22.27 eV per formula unit

Mg2Ce
Space group Immm (No. 71), 6 atoms in the conventional cell
Cell: a = 3.404 Å, b = 3.441 Å, c = 13.657 Å
Ce ×2 at 0.0000 0.5000 0.5000
Mg ×4 at 0.0000 0.5000 0.8220
Volume 80.0 Å³ per formula unit, formation energy -0.20 eV per formula unit

* * *

Relaxed crystal structure (±0.03 eV/atom)

MgAlSi4O15
Space group P1 (No. 1), 42 atoms in the conventional cell
Cell: a = 5.334 Å, b = 11.308 Å, c = 11.311 Å, α = 104.81 °, β = 100.64 °, γ = 100.70 °
Mg ×1 at 0.5142 0.8927 0.1040; neighbours 6 O at 1.95–2.05 Å
Mg ×1 at 0.5147 0.1114 0.8863; neighbours 6 O at 1.95–2.09 Å
Al ×1 at 0.0141 0.8558 0.1415; neighbours 4 O at 1.73–1.79 Å
Al ×1 at 0.0149 0.1699 0.8284; neighbours 6 O at 1.84–1.90 Å
Si ×1 at 0.9626 0.1231 0.2900; neighbours 4 O at 1.59–1.63 Å
Si ×1 at 0.9749 0.2970 0.1108; neighbours 4 O at 1.61 Å
Si ×1 at 0.0544 0.8873 0.7012; neighbours 4 O at 1.61 Å
Si ×1 at 0.0658 0.7068 0.8739; neighbours 4 O at 1.59–1.63 Å
Si ×1 at 0.4532 0.0452 0.3728; neighbours 4 O at 1.58–1.65 Å
Si ×1 at 0.4710 0.3794 0.0428; neighbours 4 O at 1.60–1.63 Å
Si ×1 at 0.5585 0.9551 0.6185; neighbours 4 O at 1.60–1.63 Å
Si ×1 at 0.5749 0.6240 0.9509; neighbours 4 O at 1.58–1.65 Å
O ×1 at 0.3423 0.5915 0.4440; neighbours 1 O at 1.21 Å
O ×1 at 0.5283 0.3921 0.6009; neighbours 1 O at 1.21 Å
O ×1 at 0.8791 0.9833 0.1873; neighbours 1 Si at 1.63 Å, 1 Al at 1.73 Å, 1 Mg at 1.95 Å
O ×1 at 0.8901 0.1963 0.9722; neighbours 1 Si at 1.61 Å, 1 Al at 1.84 Å, 1 Mg at 1.99 Å
O ×1 at 0.1390 0.0260 0.8016; neighbours 1 Si at 1.61 Å, 1 Al at 1.84 Å, 1 Mg at 1.99 Å
O ×1 at 0.1495 0.8086 0.0142; neighbours 1 Si at 1.63 Å, 1 Al at 1.74 Å, 1 Mg at 1.95 Å
O ×1 at 0.3336 0.9205 0.2470; neighbours 1 Si at 1.65 Å, 1 Al at 1.79 Å, 1 Mg at 2.02 Å
O ×1 at 0.3580 0.2552 0.9239; neighbours 1 Si at 1.60 Å, 1 Al at 1.88 Å, 1 Mg at 1.95 Å
O ×1 at 0.6718 0.0744 0.7423; neighbours 1 Si at 1.60 Å, 1 Al at 1.88 Å, 1 Mg at 1.95 Å
O ×1 at 0.6954 0.7498 0.0754; neighbours 1 Si at 1.65 Å, 1 Al at 1.79 Å, 1 Mg at 2.02 Å
O ×1 at 0.1429 0.5185 0.4406; neighbours 1 O at 1.21 Å
O ×1 at 0.7214 0.4437 0.5755; neighbours 1 O at 1.21 Å
O ×1 at 0.5101 0.9971 0.4925; neighbours 2 Si at 1.58–1.61 Å
O ×1 at 0.5167 0.5049 0.9998; neighbours 2 Si at 1.58–1.61 Å
O ×1 at 0.4762 0.0436 0.0388; neighbours 1 O at 1.36 Å, 2 Mg at 2.05–2.09 Å
O ×1 at 0.5507 0.9581 0.9531; neighbours 1 O at 1.36 Å, 2 Mg at 2.05–2.09 Å
O ×1 at 0.9973 0.2300 0.2217; neighbours 2 Si at 1.59–1.62 Å
O ×1 at 0.0302 0.7762 0.7680; neighbours 2 Si at 1.59–1.62 Å
O ×1 at 0.2382 0.1289 0.3818; neighbours 2 Si at 1.61 Å
O ×1 at 0.2596 0.3894 0.1295; neighbours 2 Si at 1.62 Å
O ×1 at 0.7708 0.8689 0.6081; neighbours 2 Si at 1.62 Å
O ×1 at 0.7904 0.6143 0.8674; neighbours 2 Si at 1.62 Å
O ×1 at 0.7220 0.1270 0.3579; neighbours 2 Si at 1.61 Å
O ×1 at 0.7513 0.3755 0.1248; neighbours 2 Si at 1.62 Å
O ×1 at 0.2792 0.8728 0.6235; neighbours 2 Si at 1.62 Å
O ×1 at 0.3069 0.6394 0.8690; neighbours 2 Si at 1.61 Å
O ×1 at 0.7770 0.6771 0.3315; neighbours 1 O at 1.21 Å
O ×1 at 0.9667 0.3097 0.7705; neighbours 1 O at 1.36 Å, 1 Al at 1.90 Å
O ×1 at 0.0638 0.2300 0.6896; neighbours 1 O at 1.36 Å, 1 Al at 1.90 Å
O ×1 at 0.9682 0.7498 0.3265; neighbours 1 O at 1.21 Å
Volume 314.3 Å³ per formula unit, formation energy -2.459 eV/atom